## Mixtures of solids and their lowest-energy products at 0 K (calculated, machine-learned potential)

SbCl3 + AgCl: no products of lower energy found
PF5 + PtF4: no products of lower energy found
BBr3 + FeBr2: no products of lower energy found